NiNb2O6 polymorphs (computed, ±6 kJ/mol)

a) P1, 100.8 Å³ per formula unit, relative energy 57.0 kJ/mol; a = 5.584 Å, b = 5.586 Å, c = 7.331 Å, α = 72.2 °, β = 72.2 °, γ = 72.2 °
   Nb: 6 O at 1.86–2.15 Å
   Ni: 6 O at 2.01–2.14 Å
   O: 1 to 3 Nb at 1.86–2.15 Å, 0 to 2 Ni at 2.01–2.14 Å
b) P1, 96.6 Å³ per formula unit, relative energy 549.1 kJ/mol; a = 5.237 Å, b = 5.445 Å, c = 7.313 Å, α = 89.2 °, β = 81.8 °, γ = 69.5 °
   Nb: 6 to 7 O at 1.83–2.85 Å, 0 to 2 Ni at 2.49–2.64 Å
   Ni: 3 to 4 O at 1.87–2.09 Å, 1 to 2 Nb at 2.49–2.64 Å
   O: 1 to 3 Nb at 1.83–2.85 Å, 0 to 1 Ni at 1.87–2.09 Å, 0 to 1 O at 1.44 Å
c) P2_1/c, 101.1 Å³ per formula unit, relative energy 22.3 kJ/mol; a = 4.717 Å, b = 4.720 Å, c = 10.217 Å, β = 117.3 °
   Nb: 6 O at 1.88–2.12 Å
   Ni: 6 O at 2.05–2.08 Å
   O: 2 Nb at 1.88–2.12 Å, 1 Ni at 2.05–2.08 Å
d) Pbcn, 99.2 Å³ per formula unit, relative energy 0.0 kJ/mol; a = 13.984 Å, b = 5.667 Å, c = 5.006 Å
   Nb: 6 O at 1.81–2.25 Å
   Ni: 6 O at 2.04–2.06 Å
   O: 1 to 3 Nb at 1.81–2.25 Å, 0 to 2 Ni at 2.04–2.06 Å


NiNb2S4 polymorphs (±1.1 kcal/mol)

1) R-3m, 116.9 Å³ per formula unit, relative energy 0.0 kcal/mol
   Nb: 6 S at 2.45–2.55 Å
   Ni: 6 S at 2.42 Å
   S: 3 Ni at 2.42 Å, 3 Nb at 2.55 Å
   S: 3 Nb at 2.45 Å

2) Pnma, 108.6 Å³ per formula unit, relative energy 5.3 kcal/mol
   Nb: 8 S at 2.53–2.72 Å
   Nb: 6 S at 2.46–2.67 Å
   Ni: 4 S at 2.26–2.31 Å
   S: 1 Ni at 2.31 Å, 3 Nb at 2.47–2.57 Å
   S: 2 Ni at 2.27 Å, 3 Nb at 2.46–2.54 Å
   S: 3 Nb at 2.53–2.56 Å
   S: 1 Ni at 2.26 Å, 5 Nb at 2.49–2.72 Å

3) Pnma, 138.4 Å³ per formula unit, relative energy 7.0 kcal/mol
   Nb: 6 S at 2.42–2.53 Å
   Nb: 6 S at 2.41–2.53 Å, 1 Ni at 2.68 Å
   Ni: 3 S at 2.12–2.18 Å, 1 Nb at 2.68 Å
   S: 4 Nb at 2.41–2.52 Å
   S: 2 Ni at 2.18 Å, 3 Nb at 2.53 Å
   S: 3 Nb at 2.48–2.52 Å
   S: 1 Ni at 2.12 Å, 2 Nb at 2.44 Å


NiO2 polymorphs (±7 meV/atom)

1) R-3m, 29.4 Å³ per formula unit, energy above the lowest 0 meV/atom; a = 2.786 Å, c = 13.144 Å
   Ni: 6 O at 1.87 Å
   O: 3 Ni at 1.87 Å
2) P3m1, 30.3 Å³ per formula unit, energy above the lowest 90 meV/atom; a = 5.551 Å, c = 13.645 Å
   Ni: 4 to 6 O at 1.83–1.94 Å
   O: 2 to 4 Ni at 1.83–1.94 Å
3) Fd-3m, 30.1 Å³ per formula unit, energy above the lowest 9 meV/atom; a = 7.837 Å
   Ni: 6 O at 1.87 Å
   O: 3 Ni at 1.87 Å
4) Pnma, 28.1 Å³ per formula unit, energy above the lowest 65 meV/atom; a = 8.227 Å, b = 2.797 Å, c = 9.779 Å
   Ni: 6 O at 1.84–1.92 Å
   O: 3 Ni at 1.84–1.92 Å


NiP2 polymorphs

A) Pa-3, 40.1 Å³ per formula unit, energy above the lowest 0 meV/atom
   Ni: 6 P at 2.27 Å
   P: 1 P at 2.18 Å, 3 Ni at 2.27 Å
B) C2/c, 43.5 Å³ per formula unit, energy above the lowest 11 meV/atom
   Ni: 4 P at 2.20 Å, 2 Ni at 3.03 Å
   P: 2 Ni at 2.20 Å, 2 P at 2.22 Å